## Lowest-energy products of mixtures of solids, 0 K (calculated)

5 HgF2 + 2 V -> Hg + 2 Hg2F2 + 2 VF3   -1191 ± 30 kJ/mol
RuBr3 + GaBr3: no products of lower energy found
CoI2 + LuI3: no products of lower energy found
KI + Fe: no products of lower energy found

---

2 HgF2 + 2 FeF2 = 2 FeF3 + Hg2F2   -161 ± 8 kJ/mol
TiI4 + TlI: no products of lower energy found
H2S + PdS2: no products of lower energy found
2 CuCl2 + 2 Hg = 2 CuCl + Hg2Cl2   -98 ± 15 kJ/mol
CdI2 + LaI3: no products of lower energy found
RhCl3 + Sc = Rh + ScCl3   -642 ± 10 kJ/mol
SbI3 + Pr = Sb + PrI3   -469 ± 10 kJ/mol
AlN + Ga: no products of lower energy found

---

HgF2 + XeF6: no products of lower energy found
15 CrTe3 + 7 Er2Te3 → 3 Cr5Te8 + 14 ErTe3   -192 ± 120 kJ/mol
9 Cs2Se + 9 P2Se5 → 4 Cs2P3Se6 + 2 Cs4P2Se9 + 2 CsPSe6   -2087 ± 120 kJ/mol
TiF4 + NiF2: no products of lower energy found

---

## A2HgXF6 (Fm-3m), lattice parameter a in Å (±0.7%)

A \ X  Sc    Cr    Mn
K            8.70  8.64
Rb     9.02  8.78  8.70
Cs     9.14  8.93

---

## Lowest-energy products of mixtures of solids, 0 K

HgF2 + MoF6: no products of lower energy found

3 OsBr4 + 4 Lu ⟶ 3 Os + 4 LuBr3
Formation energies (kcal/mol): OsBr4 -14.29; Lu 0.00; Os 0.00; LuBr3 -183.61.
ΔE = 3×(0.00) + 4×(-183.61) − 3×(-14.29) − 4×(0.00) ≈ -692 ± 9 kcal/mol

---

3 HgF2 + 2 La ⟶ 3 Hg + 2 LaF3
Formation energies (kJ/mol): HgF2 -445.94; La 0.00; Hg 0.00; LaF3 -1724.61.
ΔE = 3×(0.00) + 2×(-1724.61) − 3×(-445.94) − 2×(0.00) ≈ -2111 ± 20 kJ/mol

Mg3N2 + PmN: no products of lower energy found

P2O5 + BeO ⟶ BeP2O6
Formation energies (kJ/mol): P2O5 -1521.9; BeO -610.8; BeP2O6 -2299.4.
ΔE = 1×(-2299.4) − 1×(-1521.9) − 1×(-610.8) ≈ -167 ± 14 kJ/mol

WO3 + PtO2: no products of lower energy found

PrCl3 + W: no products of lower energy found

Gd2Te3 + SrTe: no products of lower energy found

---

HgF2 + ThF4: no products of lower energy found
TbBr3 + LuBr3: no products of lower energy found
2 Fe2O3 + 3 W ⟶ 4 Fe + 3 WO2   -119 ± 20 kJ/mol

---

Hg2F2 + SrF2: no products of lower energy found
TlI3 + YI3: no products of lower energy found
Eu2S3 + SiS2 = S + Eu2SiS4   -0.44 ± 0.3 eV
DyCl3 + AgCl: no products of lower energy found
WO3 + Dy2O3 = Dy2WO6   -1.44 ± 0.15 eV
CuTe + 2 Tl = Cu + Tl2Te   -0.50 ± 0.15 eV
7 MgTe + 5 CrTe3 = Cr5Te8 + 7 MgTe2   -0.79 ± 1 eV
GaI3 + BaI2: no products of lower energy found